Crystal structures (calculated, from a machine-learned potential, ±0.007 eV per atom)

### H2
Space group C2/m (No. 12), 2 atoms in the conventional cell
Cell: a = 4.514 Å, b = 2.596 Å, c = 0.978 Å, β = 95.08 °
H ×2 at 0.5000 0.5000 0.5000
Volume 11.4 Å³ per formula unit, formation energy 1.02 eV per formula unit

---

### H2
Space group P-1 (No. 2), 2 atoms in the conventional cell
Cell: a = 3.228 Å, b = 3.302 Å, c = 3.316 Å, α = 60.19 °, β = 61.45 °, γ = 86.42 °
H ×2 at 0.4028 0.4150 0.1425; neighbours 1 H at 0.74 Å
Volume 26.2 Å³ per formula unit, formation energy -0.02 eV per formula unit